# Crystal structures (computed, machine-learned potential, ±3 kJ/mol per atom)

### Ca3SiO5
Space group R3m (No. 160), 81 atoms in the conventional cell
Cell: a = 7.017 Å, c = 25.401 Å
Ca ×9 at 0.4919 0.9837 0.7706
Ca ×9 at 0.1753 0.3506 0.8828
Ca ×9 at 0.8255 0.6511 0.6700
Si ×3 at 0.0000 0.0000 0.7673
Si ×3 at 0.6667 0.3333 0.8887
Si ×3 at 0.0000 0.0000 0.9891
O ×9 at 0.4604 0.9207 0.6752
O ×9 at 0.5412 0.0824 0.8663
O ×9 at 0.1248 0.2495 0.7439
O ×3 at 0.6667 0.3333 0.9541
O ×3 at 0.3333 0.6667 0.9417
O ×3 at 0.0000 0.0000 0.9255
O ×3 at 0.0000 0.0000 0.8304
O ×3 at 0.6667 0.3333 0.7357
O ×3 at 0.3333 0.6667 0.8175
Volume 120.4 Å³ per formula unit, formation energy −2910 kJ/mol
Same arrangement of atoms: Ca3SnS5

---

### AlP3N3Cl9
Space group Pmn2_1 (No. 31), 64 atoms in the conventional cell
Cell: a = 11.938 Å, b = 11.627 Å, c = 10.725 Å
Al ×2 at 0.5000 0.8442 0.0993
Al ×2 at 0.5000 0.5985 0.5700
P ×2 at 0.5000 0.3382 0.9619
P ×2 at 0.0000 0.9684 0.0358
P ×4 at 0.1184 0.0272 0.8226
P ×4 at 0.3813 0.4818 0.8016
N ×4 at 0.8886 0.9982 0.9642
N ×2 at 0.0000 0.4838 0.2321
N ×2 at 0.0000 0.0667 0.7554
N ×4 at 0.3883 0.3860 0.9031
Cl ×4 at 0.6431 0.8918 0.9960
Cl ×4 at 0.1450 0.2980 0.0647
Cl ×4 at 0.6797 0.1050 0.2277
Cl ×4 at 0.7752 0.5665 0.1715
Cl ×4 at 0.6845 0.6236 0.8719
Cl ×2 at 0.0000 0.0426 0.2007
Cl ×4 at 0.7721 0.1509 0.7967
Cl ×2 at 0.5000 0.4657 0.4354
Cl ×2 at 0.0000 0.6345 0.6440
Cl ×2 at 0.0000 0.8317 0.4496
Cl ×2 at 0.0000 0.8010 0.0774
Cl ×2 at 0.5000 0.6700 0.1546
Volume 372.2 Å³ per formula unit, formation energy −1497 kJ/mol

---

# Crystal structures (±0.7 kcal/mol per atom)

Ca3W7Si6O15
Space group P1 (No. 1), 31 atoms in the conventional cell
Cell: a = 6.523 Å, b = 6.634 Å, c = 11.616 Å, α = 75.48 °, β = 75.87 °, γ = 76.53 °
Ca ×1 at 0.6441 0.3672 0.7935; neighbours 7 O at 2.19–2.89 Å
Ca ×1 at 0.5653 0.7114 0.5184; neighbours 5 O at 2.21–2.63 Å
Ca ×1 at 0.4901 0.9370 0.8205; neighbours 5 O at 2.11–2.37 Å
Si ×1 at 0.9594 0.9410 0.3256; neighbours 2 O at 1.71–1.75 Å, 1 W at 2.50 Å
Si ×1 at 0.0485 0.4365 0.5913; neighbours 4 O at 1.58–1.70 Å
Si ×1 at 0.8744 0.0727 0.5783; neighbours 4 O at 1.58–1.68 Å
Si ×1 at 0.1099 0.3340 0.8493; neighbours 4 O at 1.55–1.66 Å
Si ×1 at 0.9003 0.9760 0.9698; neighbours 4 O at 1.56–1.69 Å
Si ×1 at 0.1417 0.7714 0.7714; neighbours 4 O at 1.60–1.66 Å
W ×1 at 0.8807 0.2753 0.1587; neighbours 1 O at 2.31 Å, 3 W at 2.47–2.54 Å
W ×1 at 0.5504 0.2223 0.3110; neighbours 4 W at 2.37–2.74 Å
W ×1 at 0.3236 0.0310 0.2302; neighbours 1 Si at 2.50 Å, 5 W at 2.54–4.03 Å
W ×1 at 0.0688 0.3407 0.3096; neighbours 2 O at 2.23–2.60 Å, 4 W at 2.53–2.78 Å
W ×1 at 0.3874 0.4570 0.1544; neighbours 5 W at 2.37–4.03 Å
W ×1 at 0.7265 0.6259 0.2240; neighbours 2 O at 2.03–2.09 Å, 3 W at 2.52–2.78 Å
W ×1 at 0.3408 0.6243 0.3301; neighbours 1 O at 2.10 Å, 4 W at 2.48–2.74 Å
O ×1 at 0.1315 0.8853 0.8847; neighbours 2 Si at 1.66 Å, 1 Ca at 2.35 Å
O ×1 at 0.8605 0.8651 0.1078; neighbours 1 Si at 1.57 Å, 1 W at 2.03 Å
O ×1 at 0.0066 0.5827 0.8369; neighbours 2 Si at 1.61 Å
O ×1 at 0.0140 0.2693 0.5115; neighbours 2 Si at 1.68 Å, 1 W at 2.23 Å
O ×1 at 0.8636 0.7127 0.3451; neighbours 1 Si at 1.71 Å, 2 W at 2.09–2.60 Å, 1 Ca at 2.43 Å
O ×1 at 0.0916 0.2781 0.7226; neighbours 2 Si at 1.64–1.67 Å, 1 Ca at 2.80 Å
O ×1 at 0.2479 0.5508 0.5199; neighbours 1 Si at 1.60 Å, 1 W at 2.10 Å, 1 Ca at 2.53 Å
O ×1 at 0.3398 0.2560 0.8771; neighbours 1 Si at 1.55 Å, 2 Ca at 2.19–2.30 Å
O ×1 at 0.8317 0.9769 0.4721; neighbours 2 Si at 1.63–1.75 Å, 1 Ca at 2.63 Å
O ×1 at 0.9332 0.2250 0.9627; neighbours 2 Si at 1.66–1.69 Å, 1 W at 2.31 Å, 1 Ca at 2.89 Å
O ×1 at 0.6530 0.1578 0.6580; neighbours 1 Si at 1.58 Å, 2 Ca at 2.28–2.33 Å
O ×1 at 0.3959 0.6992 0.7288; neighbours 1 Si at 1.60 Å, 3 Ca at 2.37–2.48 Å
O ×1 at 0.8177 0.5722 0.6272; neighbours 1 Si at 1.58 Å, 2 Ca at 2.21–2.28 Å
O ×1 at 0.0381 0.9076 0.6582; neighbours 2 Si at 1.60–1.62 Å
O ×1 at 0.7248 0.0083 0.8938; neighbours 1 Si at 1.56 Å, 2 Ca at 2.11–2.37 Å
Volume 464.0 Å³ per formula unit, formation energy -1335 kcal/mol

---

Ca4W5Si6O17
Space group P1 (No. 1), 32 atoms in the conventional cell
Cell: a = 6.782 Å, b = 6.844 Å, c = 11.510 Å, α = 83.03 °, β = 74.31 °, γ = 64.78 °
Ca ×1 at 0.3916 0.1913 0.6091; neighbours 6 O at 2.29–2.50 Å
Ca ×1 at 0.9507 0.1537 0.3947; neighbours 7 O at 2.33–2.88 Å
Ca ×1 at 0.4380 0.6699 0.4159; neighbours 6 O at 2.30–2.65 Å
Ca ×1 at 0.8954 0.7034 0.6157; neighbours 5 O at 2.33–2.44 Å
Si ×1 at 0.4554 0.2061 0.3199; neighbours 4 O at 1.61–1.63 Å
Si ×1 at 0.8350 0.2268 0.6731; neighbours 4 O at 1.60–1.67 Å
Si ×1 at 0.1141 0.0234 0.8615; neighbours 4 O at 1.58–1.66 Å
Si ×1 at 0.9268 0.9991 0.1416; neighbours 4 O at 1.59–1.65 Å
Si ×1 at 0.4177 0.6505 0.6883; neighbours 4 O at 1.60–1.68 Å
Si ×1 at 0.0261 0.6119 0.3093; neighbours 4 O at 1.60–1.67 Å
W ×1 at 0.7790 0.6085 0.1291; neighbours 2 O at 2.19–2.43 Å, 3 W at 2.38–2.88 Å
W ×1 at 0.7374 0.8831 0.9181; neighbours 2 O at 2.29–2.44 Å, 4 W at 2.33–2.88 Å
W ×1 at 0.4346 0.8993 0.1110; neighbours 1 O at 2.12 Å, 3 W at 2.38–2.56 Å
W ×1 at 0.9646 0.4909 0.9237; neighbours 1 O at 2.13 Å, 3 W at 2.41–2.51 Å
W ×1 at 0.5496 0.6592 0.9406; neighbours 1 O at 2.30 Å, 3 W at 2.33–2.51 Å
O ×1 at 0.6008 0.4287 0.7354; neighbours 2 Si at 1.64 Å
O ×1 at 0.2621 0.4083 0.2700; neighbours 2 Si at 1.60–1.62 Å
O ×1 at 0.5329 0.2873 0.4183; neighbours 1 Si at 1.61 Å, 3 Ca at 2.29–2.53 Å
O ×1 at 0.0128 0.3165 0.5951; neighbours 1 Si at 1.60 Å, 3 Ca at 2.38–2.88 Å
O ×1 at 0.2027 0.2076 0.8247; neighbours 1 Si at 1.58 Å, 1 W at 2.13 Å, 1 Ca at 2.46 Å
O ×1 at 0.0876 0.0672 0.1902; neighbours 1 Si at 1.59 Å, 1 W at 2.12 Å, 1 Ca at 2.33 Å
O ×1 at 0.3567 0.0261 0.3655; neighbours 1 Si at 1.61 Å, 2 Ca at 2.30–2.44 Å
O ×1 at 0.7809 0.0839 0.5967; neighbours 1 Si at 1.60 Å, 3 Ca at 2.38 Å
O ×1 at 0.5272 0.7944 0.5980; neighbours 1 Si at 1.60 Å, 3 Ca at 2.36–2.65 Å
O ×1 at 0.0350 0.7556 0.4063; neighbours 1 Si at 1.60 Å, 3 Ca at 2.38–2.57 Å
O ×1 at 0.6682 0.1354 0.2023; neighbours 2 Si at 1.59–1.63 Å
O ×1 at 0.9205 0.0660 0.7868; neighbours 2 Si at 1.66 Å, 1 W at 2.29 Å
O ×1 at 0.2669 0.5896 0.6267; neighbours 1 Si at 1.60 Å, 3 Ca at 2.33–2.50 Å
O ×1 at 0.8273 0.5270 0.3335; neighbours 1 Si at 1.63 Å, 2 Ca at 2.34–2.40 Å, 1 W at 2.43 Å
O ×1 at 0.2961 0.7750 0.8223; neighbours 2 Si at 1.65–1.68 Å, 1 W at 2.30 Å
O ×1 at 0.9818 0.7454 0.1811; neighbours 2 Si at 1.65–1.67 Å, 1 W at 2.19 Å
O ×1 at 0.9633 0.0099 0.9953; neighbours 2 Si at 1.62 Å, 1 W at 2.44 Å
Volume 465.3 Å³ per formula unit, formation energy -1703 kcal/mol

---

Ca9W4Si6O28
Space group P1 (No. 1), 47 atoms in the conventional cell
Cell: a = 7.311 Å, b = 9.295 Å, c = 10.511 Å, α = 77.51 °, β = 70.17 °, γ = 70.72 °
Ca ×1 at 0.8100 0.1958 0.4916; neighbours 6 O at 2.27–2.51 Å
Ca ×1 at 0.1984 0.8015 0.5028; neighbours 6 O at 2.29–2.54 Å
Ca ×1 at 0.6347 0.8706 0.1172; neighbours 7 O at 2.08–3.15 Å
Ca ×1 at 0.3724 0.1076 0.8973; neighbours 8 O at 2.09–3.14 Å
Ca ×1 at 0.8924 0.1844 0.9222; neighbours 8 O at 2.18–3.01 Å
Ca ×1 at 0.1108 0.8111 0.0909; neighbours 8 O at 2.17–2.91 Å
Ca ×1 at 0.2952 0.1817 0.4976; neighbours 7 O at 2.27–3.03 Å
Ca ×1 at 0.6959 0.8237 0.5152; neighbours 7 O at 2.27–3.01 Å
Ca ×1 at 0.0405 0.5246 0.9314; neighbours 6 O at 2.10–3.10 Å
Si ×1 at 0.4166 0.3444 0.1027; neighbours 4 O at 1.59–1.67 Å
Si ×1 at 0.5856 0.6643 0.8949; neighbours 4 O at 1.61–1.68 Å
Si ×1 at 0.7461 0.1503 0.2319; neighbours 4 O at 1.58–1.70 Å
Si ×1 at 0.2496 0.8416 0.7734; neighbours 4 O at 1.58–1.71 Å
Si ×1 at 0.1753 0.0972 0.2340; neighbours 4 O at 1.59–1.66 Å
Si ×1 at 0.8267 0.9054 0.7645; neighbours 4 O at 1.59–1.68 Å
W ×1 at 0.8733 0.4391 0.6476; neighbours 5 O at 1.79–2.14 Å, 1 W at 2.44 Å
W ×1 at 0.1028 0.5647 0.3664; neighbours 5 O at 1.79–2.17 Å, 1 W at 2.43 Å
W ×1 at 0.4492 0.5771 0.2590; neighbours 5 O at 1.81–2.67 Å, 1 W at 2.43 Å
W ×1 at 0.5281 0.4163 0.7357; neighbours 4 O at 1.81–2.65 Å, 1 W at 2.44 Å
O ×1 at 0.9364 0.1959 0.2476; neighbours 2 Si at 1.65 Å, 1 Ca at 2.41 Å
O ×1 at 0.0598 0.7886 0.7607; neighbours 2 Si at 1.67 Å, 2 Ca at 2.54–2.72 Å
O ×1 at 0.8160 0.0265 0.1299; neighbours 1 Si at 1.58 Å, 3 Ca at 2.31–2.39 Å
O ×1 at 0.1816 0.9626 0.8775; neighbours 1 Si at 1.58 Å, 3 Ca at 2.32–2.41 Å
O ×1 at 0.9856 0.6193 0.5609; neighbours 2 W at 2.01–2.04 Å, 2 Ca at 2.44–2.51 Å
O ×1 at 0.9932 0.3793 0.4552; neighbours 2 W at 2.03 Å, 2 Ca at 2.39–2.47 Å
O ×1 at 0.6232 0.3130 0.1505; neighbours 2 Si at 1.67–1.70 Å, 1 W at 2.67 Å, 1 Ca at 2.75 Å
O ×1 at 0.3847 0.6764 0.8459; neighbours 2 Si at 1.68–1.71 Å, 1 W at 2.65 Å, 2 Ca at 2.91–3.06 Å
O ×1 at 0.2727 0.9693 0.1322; neighbours 1 Si at 1.59 Å, 3 Ca at 2.35–2.51 Å
O ×1 at 0.7358 0.0308 0.8678; neighbours 1 Si at 1.59 Å, 3 Ca at 2.36–2.71 Å
O ×1 at 0.6303 0.0973 0.3865; neighbours 1 Si at 1.61 Å, 3 Ca at 2.27–2.58 Å
O ×1 at 0.3577 0.9003 0.6191; neighbours 1 Si at 1.61 Å, 3 Ca at 2.27–2.62 Å
O ×1 at 0.1030 0.2806 0.9578; neighbours 3 Ca at 2.09–2.18 Å
O ×1 at 0.9136 0.7132 0.0439; neighbours 3 Ca at 2.08–2.17 Å
O ×1 at 0.2570 0.4965 0.1638; neighbours 1 Si at 1.60 Å, 2 W at 2.17–2.35 Å, 1 Ca at 2.79 Å
O ×1 at 0.7801 0.5252 0.8391; neighbours 1 Si at 1.61 Å, 1 W at 2.14 Å, 2 Ca at 2.41–3.01 Å
O ×1 at 0.3381 0.1984 0.1768; neighbours 2 Si at 1.59–1.63 Å, 2 Ca at 3.14 Å
O ×1 at 0.6458 0.8186 0.8124; neighbours 2 Si at 1.62–1.65 Å, 2 Ca at 2.88–3.01 Å
O ×1 at 0.4985 0.2653 0.6676; neighbours 1 W at 1.81 Å, 3 Ca at 2.39–3.03 Å
O ×1 at 0.5079 0.7154 0.3245; neighbours 1 W at 1.81 Å, 2 Ca at 2.42 Å
O ×1 at 0.0358 0.2583 0.6959; neighbours 1 W at 1.79 Å, 2 Ca at 2.30–2.35 Å
O ×1 at 0.9424 0.7459 0.3169; neighbours 1 W at 1.79 Å, 2 Ca at 2.31 Å
O ×1 at 0.6088 0.5789 0.6017; neighbours 2 W at 1.93–2.09 Å, 1 Ca at 2.47 Å
O ×1 at 0.3729 0.4179 0.3983; neighbours 2 W at 1.92–2.08 Å, 1 Ca at 2.38 Å
O ×1 at 0.4814 0.3545 0.9379; neighbours 1 Si at 1.62 Å, 1 W at 2.02 Å, 3 Ca at 2.82–3.10 Å
O ×1 at 0.5133 0.6705 0.0568; neighbours 1 Si at 1.61 Å, 1 W at 2.07 Å, 2 Ca at 2.57–2.73 Å
O ×1 at 0.1698 0.0452 0.3920; neighbours 1 Si at 1.62 Å, 3 Ca at 2.29–2.51 Å
O ×1 at 0.8507 0.9549 0.6043; neighbours 1 Si at 1.61 Å, 3 Ca at 2.27–2.46 Å
Volume 629.8 Å³ per formula unit, formation energy -3048 kcal/mol

---

Ca3W2Si3O12
Space group Ia-3d (No. 230), 160 atoms in the conventional cell
Cell: a = 12.235 Å
Ca ×24 at 0.1250 0.0000 0.2500; neighbours 8 O at 2.40–2.51 Å
Si ×24 at 0.2500 0.6250 0.5000; neighbours 4 O at 1.64 Å
W ×16 at 0.2500 0.7500 0.7500; neighbours 6 O at 2.11 Å
O ×96 at 0.3406 0.0412 0.5517; neighbours 1 Si at 1.64 Å, 1 W at 2.11 Å, 2 Ca at 2.40–2.51 Å
Volume 228.9 Å³ per formula unit, formation energy -1315 kcal/mol
Same arrangement of atoms: Mg3Fe2Ge3O12, Ca3In2Ge3O12, Nd3Lu2Ga3O12, Mn3Fe2Ge3O12

---

CaYSiO5
Space group P-1 (No. 2), 16 atoms in the conventional cell
Cell: a = 5.511 Å, b = 5.712 Å, c = 8.166 Å, α = 100.42 °, β = 103.80 °, γ = 108.39 °
Ca ×2 at 0.3774 0.6625 0.1665; neighbours 7 O at 2.34–2.53 Å
Y ×1 at 0.0000 0.0000 0.5000; neighbours 6 O at 2.21–2.31 Å
Y ×1 at 0.0000 0.0000 0.0000; neighbours 6 O at 2.20–2.32 Å
Si ×2 at 0.7065 0.3247 0.2240; neighbours 4 O at 1.62–1.66 Å
O ×2 at 0.1579 0.9206 0.2663; neighbours 2 Y at 2.31 Å, 1 Ca at 2.34 Å
O ×2 at 0.7460 0.5984 0.3497; neighbours 1 Si at 1.63 Å, 1 Y at 2.21 Å, 1 Ca at 2.39 Å
O ×2 at 0.4234 0.2584 0.0646; neighbours 1 Si at 1.66 Å, 1 Y at 2.20 Å, 2 Ca at 2.42–2.44 Å
O ×2 at 0.9327 0.3507 0.1215; neighbours 1 Si at 1.64 Å, 1 Y at 2.25 Å, 2 Ca at 2.43–2.53 Å
O ×2 at 0.6902 0.0933 0.3150; neighbours 1 Si at 1.62 Å, 1 Y at 2.26 Å, 1 Ca at 2.40 Å
Volume 113.8 Å³ per formula unit, formation energy -593 kcal/mol

---

Ca2Y3Si3O13
Space group P6_3/m (No. 176), 42 atoms in the conventional cell
Cell: a = 9.375 Å, c = 6.818 Å
Ca ×4 at 0.3333 0.6667 0.4981; neighbours 9 O at 2.38–2.87 Å
Y ×6 at 0.9948 0.7410 0.7500; neighbours 7 O at 2.24–2.47 Å
Si ×6 at 0.6135 0.6360 0.7500; neighbours 4 O at 1.61–1.63 Å
O ×6 at 0.5260 0.8249 0.2500; neighbours 1 Si at 1.61 Å, 2 Ca at 2.38 Å, 1 Y at 2.47 Å
O ×6 at 0.1148 0.5864 0.7500; neighbours 1 Si at 1.62 Å, 1 Y at 2.24 Å, 2 Ca at 2.48 Å
O ×12 at 0.6724 0.7623 0.5644; neighbours 1 Si at 1.63 Å, 2 Y at 2.26–2.39 Å, 1 Ca at 2.87 Å
O ×2 at 0.0000 0.0000 0.7500; neighbours 3 Y at 2.40 Å
Volume 259.5 Å³ per formula unit, formation energy -1708 kcal/mol
Same arrangement of atoms: Ca2Gd3Si3O13

---

CaZnSi2O6
Space group C2/c (No. 15), 40 atoms in the conventional cell
Cell: a = 9.769 Å, b = 8.921 Å, c = 5.231 Å, β = 105.68 °
Ca ×4 at 0.0000 0.6994 0.7500; neighbours 8 O at 2.33–2.71 Å
Zn ×4 at 0.0000 0.0935 0.7500; neighbours 6 O at 2.06–2.14 Å
Si ×8 at 0.7862 0.5930 0.2290; neighbours 4 O at 1.58–1.68 Å
O ×8 at 0.8504 0.5194 0.9928; neighbours 2 Si at 1.66–1.68 Å, 2 Ca at 2.59–2.71 Å
O ×8 at 0.8602 0.7491 0.3224; neighbours 1 Si at 1.58 Å, 1 Zn at 2.06 Å, 1 Ca at 2.33 Å
O ×8 at 0.6163 0.4110 0.6441; neighbours 1 Si at 1.60 Å, 2 Zn at 2.07–2.14 Å, 1 Ca at 2.35 Å
Volume 109.7 Å³ per formula unit, formation energy -700 kcal/mol

---

Ca2ZnSi2O7
Space group P-42_1m (No. 113), 24 atoms in the conventional cell
Cell: a = 7.794 Å, c = 4.977 Å
Ca ×4 at 0.1676 0.3324 0.9963; neighbours 8 O at 2.39–2.70 Å
Zn ×2 at 0.0000 0.0000 0.5000; neighbours 4 O at 1.93 Å
Si ×4 at 0.1406 0.6406 0.4336; neighbours 4 O at 1.59–1.66 Å
O ×8 at 0.6858 0.4181 0.2796; neighbours 1 Si at 1.62 Å, 1 Zn at 1.93 Å, 2 Ca at 2.39–2.66 Å
O ×4 at 0.8591 0.3591 0.7538; neighbours 1 Si at 1.59 Å, 3 Ca at 2.45–2.70 Å
O ×2 at 0.5000 0.0000 0.6848; neighbours 2 Si at 1.66 Å, 2 Ca at 2.44 Å
Volume 151.2 Å³ per formula unit, formation energy -870 kcal/mol
Same arrangement of atoms: Ca2BeSi2O7, Ba2CuGe2O7, Ba2CoSi2O7, Be2Gd2GeO7

---

# Ca3E2Si3O12, E = Cr, Mo and W, space group Ia-3d (No. 230) (±0.03 eV per atom)

compound      a (Å)   volume per formula unit (Å³)  formation energy from the elements (eV per formula unit)
Ca3Cr2Si3O12  11.959  213.8                         -63.64
Ca3Mo2Si3O12  12.214  227.8                         -59.35
Ca3W2Si3O12   12.235  228.9                         -57.03